Ternary oxides from La2O3 and oxides of the 3d metals (calculated, ±11 kJ/mol)

| element | reaction | reaction energy per formula unit formed (kJ/mol) |
| --- | --- | --- |
| Co | CoO + La2O3 = CoLa2O4 | 2 |
| Ni | NiO + La2O3 = NiLa2O4 | -5 |
| Cu | CuO + La2O3 = CuLa2O4 | -20 |


Relaxed crystal structures (±5 kJ/mol per atom)

### Na2HoTa5O15
Space group P2_12_12 (No. 18), 46 atoms in the conventional cell
Cell: a = 12.347 Å, b = 12.480 Å, c = 3.896 Å
Na ×4 at 0.1503 0.1791 0.8752; neighbours 5 O at 2.45–2.93 Å
Ho ×2 at 0.0000 0.5000 0.9710; neighbours 12 O at 2.37–3.02 Å
Ta ×2 at 0.0000 0.0000 0.4403; neighbours 6 O at 1.83–2.06 Å
Ta ×4 at 0.0766 0.7095 0.4909; neighbours 6 O at 1.90–2.05 Å
Ta ×4 at 0.7874 0.5787 0.4864; neighbours 6 O at 1.90–2.04 Å
O ×4 at 0.0816 0.6840 0.0003; neighbours 2 Ta at 1.94–2.01 Å, 1 Ho at 2.51 Å
O ×4 at 0.8107 0.5704 0.0012; neighbours 2 Ta at 1.91–2.03 Å, 1 Ho at 2.50 Å
O ×4 at 0.7194 0.7204 0.4975; neighbours 2 Ta at 1.96 Å, 1 Na at 2.51 Å
O ×2 at 0.0000 0.0000 0.9701; neighbours 2 Ta at 1.83–2.06 Å, 2 Na at 2.93 Å
O ×4 at 0.1089 0.5486 0.4961; neighbours 2 Ta at 2.04 Å, 2 Ho at 2.37–2.52 Å
O ×4 at 0.9299 0.6526 0.5296; neighbours 2 Ta at 1.95–1.99 Å, 1 Na at 2.68 Å, 2 Ho at 2.71–3.02 Å
O ×4 at 0.0038 0.8439 0.4864; neighbours 2 Ta at 1.90–1.96 Å, 1 Na at 2.45 Å
O ×4 at 0.6609 0.4918 0.5116; neighbours 2 Ta at 1.90–2.00 Å, 1 Na at 2.61 Å
Volume 300.1 Å³ per formula unit, formation energy -6845 kJ/mol

### Cu3H8N2S4O16
Space group P2_1/c (No. 14), 132 atoms in the conventional cell
Cell: a = 16.067 Å, b = 8.730 Å, c = 9.414 Å, β = 91.35 °
Cu ×4 at 0.8950 0.6305 0.1376; neighbours 5 O at 1.93–2.36 Å
Cu ×4 at 0.4014 0.3444 0.8922; neighbours 5 O at 1.91–2.15 Å
Cu ×4 at 0.7458 0.0036 0.3305; neighbours 5 O at 1.91–2.43 Å
H ×4 at 0.4125 0.9442 0.1142; neighbours 1 N at 1.02 Å
H ×4 at 0.9371 0.0985 0.8980; neighbours 1 N at 1.02 Å
H ×4 at 0.3758 0.7647 0.1173; neighbours 1 N at 1.02 Å
H ×4 at 0.8808 0.2576 0.9095; neighbours 1 N at 1.02 Å
H ×4 at 0.4233 0.6722 0.4744; neighbours 1 N at 1.02 Å
H ×4 at 0.9439 0.2932 0.5436; neighbours 1 N at 1.02 Å
H ×4 at 0.8563 0.3971 0.5038; neighbours 1 N at 1.03 Å
H ×4 at 0.3282 0.6047 0.5174; neighbours 1 N at 1.02 Å
S ×4 at 0.7485 0.8270 0.0471; neighbours 4 O at 1.44–1.48 Å
S ×4 at 0.9440 0.9469 0.2931; neighbours 4 O at 1.45–1.49 Å
S ×4 at 0.4567 0.0550 0.6973; neighbours 4 O at 1.46–1.49 Å
S ×4 at 0.7498 0.3908 0.1409; neighbours 4 O at 1.45–1.49 Å
N ×4 at 0.3852 0.8588 0.0549; neighbours 4 H at 1.02 Å
N ×4 at 0.9046 0.1663 0.9653; neighbours 4 H at 1.02 Å
O ×4 at 0.9318 0.8439 0.1703; neighbours 1 S at 1.47 Å, 1 Cu at 1.98 Å
O ×4 at 0.4475 0.1425 0.8281; neighbours 1 S at 1.46 Å, 1 Cu at 2.01 Å
O ×4 at 0.9674 0.8654 0.4225; neighbours 1 S at 1.45 Å, 1 Cu at 2.36 Å
O ×4 at 0.4823 0.1482 0.5767; neighbours 1 S at 1.46 Å, 1 Cu at 2.15 Å
O ×4 at 0.3790 0.5288 0.1607; neighbours 1 S at 1.48 Å, 1 Cu at 2.02 Å
O ×4 at 0.8686 0.4588 0.8121; neighbours 1 S at 1.48 Å, 1 Cu at 2.01 Å
O ×4 at 0.7304 0.2506 0.2148; neighbours 1 S at 1.45 Å, 1 Cu at 2.43 Å
O ×4 at 0.7440 0.8324 0.2043; neighbours 1 S at 1.48 Å, 1 Cu at 1.91 Å
O ×4 at 0.9889 0.5541 0.2503; neighbours 1 S at 1.49 Å, 1 Cu at 1.94 Å
O ×4 at 0.4772 0.4411 0.7667; neighbours 1 S at 1.49 Å, 1 Cu at 1.91 Å
O ×4 at 0.7496 0.1437 0.4861; neighbours 1 S at 1.49 Å, 1 Cu at 1.91 Å
O ×4 at 0.8352 0.4427 0.1836; neighbours 1 S at 1.49 Å, 1 Cu at 1.95 Å
O ×4 at 0.3113 0.4895 0.8286; neighbours 1 S at 1.47 Å, 1 Cu at 2.00 Å
O ×4 at 0.7694 0.9751 0.9894; neighbours 1 S at 1.44 Å
O ×4 at 0.8091 0.7940 0.5097; neighbours 1 S at 1.48 Å, 1 Cu at 1.93 Å
O ×4 at 0.3327 0.2763 0.5134; neighbours 1 S at 1.48 Å, 1 Cu at 1.92 Å
Volume 330.0 Å³ per formula unit, formation energy -3682 kJ/mol